# Relaxed crystal structures (computed, ±1.5 kcal/mol per atom)

### YbAc3
Space group Pm-3m (No. 221), 4 atoms in the conventional cell
Cell: a = 5.522 Å
Ac ×3 at 0.5000 0.0000 0.0000
Yb ×1 at 0.5000 0.5000 0.5000
Volume 168.3 Å³ per formula unit, formation energy 2 kcal/mol
Same arrangement of atoms: NiCd3, Ca3Pb, Mg3Ti, V3Ag

### Ac3Zn
Space group I4/mmm (No. 139), 8 atoms in the conventional cell
Cell: a = 5.147 Å, c = 10.735 Å
Ac ×4 at 0.0000 0.5000 0.2500
Ac ×2 at 0.0000 0.0000 0.5000
Zn ×2 at 0.0000 0.0000 0.0000
Volume 142.2 Å³ per formula unit, formation energy 8 kcal/mol
Same arrangement of atoms: Nd3Ti, Pm3Zr

### AcZn3
Space group P6_3/mmc (No. 194), 8 atoms in the conventional cell
Cell: a = 6.940 Å, c = 4.387 Å
Ac ×2 at 0.3333 0.6667 0.7500
Zn ×6 at 0.1322 0.2644 0.2500
Volume 91.5 Å³ per formula unit, formation energy -22 kcal/mol

### Ag
Space group R-3m (No. 166), 9 atoms in the conventional cell
Cell: a = 2.868 Å, c = 21.151 Å
Ag ×3 at 0.3333 0.6667 0.6667
Ag ×6 at 0.0000 0.0000 0.7777
Volume 16.7 Å³ per formula unit, formation energy 0 kcal/mol
Same arrangement of atoms: Sm, Nd, Ho, Pm

### Ag
Space group P6_3/mmc (No. 194), 4 atoms in the conventional cell
Cell: a = 2.869 Å, c = 9.392 Å
Ag ×2 at 0.0000 0.0000 0.0000
Ag ×2 at 0.3333 0.6667 0.2500
Volume 16.7 Å³ per formula unit, formation energy 0 kcal/mol
Same arrangement of atoms: Er, Pd, Na, Eu

### Ag
Space group Fm-3m (No. 225), 4 atoms in the conventional cell
Cell: a = 4.059 Å
Ag ×4 at 0.0000 0.0000 0.0000
Volume 16.7 Å³ per formula unit, formation energy 0 kcal/mol
Same arrangement of atoms: Li, Re, Pm, Pt